# Reaction energies between solids at 0 K (calculated, from a machine-learned potential)

Cd3N2 + 2 YCl3 ⟶ 3 CdCl2 + 2 YN   −1.24 ± 0.4 eV
3 CdSe + Nd2Te3 ⟶ 3 CdTe + Nd2Se3   −1.08 ± 0.3 eV
2 AgBr + BeS ⟶ Ag2S + BeBr2   0.64 ± 0.14 eV
2 CsBr + ZnI2 ⟶ 2 CsI + ZnBr2   0.01 ± 0.05 eV
2 GaF3 + Nd2Te3 ⟶ Ga2Te3 + 2 NdF3   −5.12 ± 0.4 eV
3 CdBr2 + Gd2S3 ⟶ 3 CdS + 2 GdBr3   −0.14 ± 0.3 eV
NaI + KCl ⟶ NaCl + KI   −0.15 ± 0.03 eV
3 Rb2Se + 2 LaI3 ⟶ 6 RbI + La2Se3   −7.05 ± 0.5 eV


Nd2O3 + 2 LuCl3 = 2 NdCl3 + Lu2O3   -67 ± 5 kcal/mol
3 ZnCl2 + 2 YN = Zn3N2 + 2 YCl3   -13 ± 10 kcal/mol
2 Na3N + 3 ZnO = 3 Na2O + Zn3N2   -87 ± 11 kcal/mol
Li2Te + ZnF2 = 2 LiF + ZnTe   -57 ± 4 kcal/mol
3 Ag2Se + Nd2S3 = 3 Ag2S + Nd2Se3   33 ± 10 kcal/mol
3 MgS + 2 GaBr3 = 3 MgBr2 + Ga2S3   -47 ± 7 kcal/mol
2 KCl + ZnO = K2O + ZnCl2   109 ± 2 kcal/mol
3 BeF2 + Lu2Se3 = 3 BeSe + 2 LuF3   36 ± 10 kcal/mol


Be3N2 + 2 YCl3 = 3 BeCl2 + 2 YN   390 ± 40 kJ/mol
3 CdTe + Lu2O3 = 3 CdO + Lu2Te3   693 ± 30 kJ/mol
2 Ca3N2 + 3 HfCl4 = 6 CaCl2 + Hf3N4   -2173 ± 80 kJ/mol
3 ZnO + 2 GdN = Zn3N2 + Gd2O3   -131 ± 30 kJ/mol
3 Na2Te + Sc2O3 = 3 Na2O + Sc2Te3   955 ± 40 kJ/mol
K2Se + MgF2 = 2 KF + MgSe   68 ± 17 kJ/mol


3 Li2S + Al2Te3 = 3 Li2Te + Al2S3   -0.70 ± 0.4 eV
3 SrSe + 2 LaBr3 = 3 SrBr2 + La2Se3   -0.96 ± 0.4 eV
Be3N2 + 2 NdI3 = 3 BeI2 + 2 NdN   5.69 ± 0.4 eV
2 CaSe + ZrBr4 = 2 CaBr2 + ZrSe2   -2.01 ± 0.3 eV
2 CaO + ZrCl4 = 2 CaCl2 + ZrO2   -4.59 ± 0.15 eV
3 Na2O + Y2Se3 = 3 Na2Se + Y2O3   -7.50 ± 0.4 eV